Relaxed crystal structures (calculated, from a machine-learned potential, ±0.7 kcal/mol per atom)

Na6Ge2S7
Space group C2/c (No. 15), 60 atoms in the conventional cell
Cell: a = 9.033 Å, b = 10.392 Å, c = 14.981 Å, β = 105.00 °
Na ×8 at 0.3846 0.3544 0.4254; neighbours 6 S at 2.84–3.26 Å
Na ×8 at 0.2704 0.7781 0.6382; neighbours 6 S at 2.83–3.39 Å
Na ×4 at 0.5000 0.9220 0.2500; neighbours 4 S at 2.70–2.77 Å
Na ×4 at 0.5000 0.0000 0.0000; neighbours 6 S at 2.74–3.07 Å
Ge ×8 at 0.8432 0.0818 0.1390; neighbours 4 S at 2.18–2.26 Å
S ×8 at 0.4482 0.2419 0.6051; neighbours 1 Ge at 2.18 Å, 5 Na at 2.70–3.09 Å
S ×8 at 0.1971 0.0629 0.9728; neighbours 1 Ge at 2.21 Å, 5 Na at 2.74–2.91 Å
S ×8 at 0.3682 0.1253 0.3205; neighbours 1 Ge at 2.20 Å, 5 Na at 2.77–3.32 Å
S ×4 at 0.5000 0.4616 0.2500; neighbours 2 Ge at 2.26 Å, 4 Na at 3.26–3.39 Å
Volume 339.6 Å³ per formula unit, formation energy -387 kcal/mol

NaSm3GeS7
Space group P6_3 (No. 173), 24 atoms in the conventional cell
Cell: a = 10.073 Å, c = 5.743 Å
Na ×2 at 0.0000 0.0000 0.9795; neighbours 6 S at 2.71 Å
Sm ×6 at 0.1282 0.3610 0.2492; neighbours 8 S at 2.82–3.12 Å
Ge ×2 at 0.3333 0.6667 0.8331; neighbours 4 S at 2.17–2.22 Å
S ×2 at 0.3333 0.6667 0.4544; neighbours 1 Ge at 2.17 Å, 3 Sm at 2.96 Å
S ×6 at 0.8329 0.0937 0.2277; neighbours 2 Na at 2.71 Å, 4 Sm at 2.85–3.12 Å
S ×6 at 0.4818 0.8962 0.9903; neighbours 1 Ge at 2.22 Å, 3 Sm at 2.82–2.99 Å
Volume 252.3 Å³ per formula unit, formation energy -498 kcal/mol

Na2ZnGe2S6
Space group Cc (No. 9), 44 atoms in the conventional cell
Cell: a = 7.216 Å, b = 12.322 Å, c = 11.410 Å, β = 100.04 °
Na ×4 at 0.4521 0.3002 0.0228; neighbours 5 S at 2.77–2.96 Å
Na ×4 at 0.3388 0.9939 0.8904; neighbours 6 S at 2.77–3.17 Å
Zn ×4 at 0.5087 0.7545 0.1832; neighbours 4 S at 2.34–2.36 Å
Ge ×4 at 0.7108 0.0225 0.1561; neighbours 4 S at 2.16–2.27 Å
Ge ×4 at 0.3851 0.6426 0.9053; neighbours 4 S at 2.17–2.26 Å
S ×4 at 0.6412 0.6664 0.0341; neighbours 1 Ge at 2.17 Å, 1 Zn at 2.36 Å, 2 Na at 2.80–3.17 Å
S ×4 at 0.4460 0.9406 0.1657; neighbours 1 Ge at 2.18 Å, 1 Zn at 2.34 Å, 2 Na at 2.92–3.17 Å
S ×4 at 0.7092 0.1914 0.2061; neighbours 1 Ge at 2.16 Å, 1 Zn at 2.35 Å, 1 Na at 2.87 Å
S ×4 at 0.4706 0.5699 0.7422; neighbours 2 Ge at 2.25–2.27 Å, 2 Na at 2.96–3.04 Å
S ×4 at 0.7034 0.2836 0.8659; neighbours 1 Ge at 2.18 Å, 1 Zn at 2.35 Å, 2 Na at 2.77 Å
S ×4 at 0.7331 0.9975 0.9634; neighbours 2 Ge at 2.25 Å, 2 Na at 2.82–2.91 Å
Volume 249.8 Å³ per formula unit, formation energy -224 kcal/mol

Na2Ge2Se5
Space group Cmcm (No. 63), 72 atoms in the conventional cell
Cell: a = 13.390 Å, b = 13.318 Å, c = 10.934 Å
Na ×8 at 0.6740 0.2437 0.2500; neighbours 6 Se at 3.05–3.44 Å
Na ×8 at 0.1453 0.5000 0.0000; neighbours 6 Se at 3.00–3.47 Å
Ge ×8 at 0.6381 0.5417 0.2500; neighbours 4 Se at 2.28–2.37 Å
Ge ×8 at 0.5000 0.7427 0.4215; neighbours 4 Se at 2.29–2.37 Å
Se ×8 at 0.7796 0.5534 0.7500; neighbours 1 Ge at 2.28 Å, 3 Na at 3.00–3.05 Å
Se ×8 at 0.5000 0.8449 0.5895; neighbours 1 Ge at 2.29 Å, 4 Na at 3.00–3.15 Å
Se ×4 at 0.5000 0.8485 0.2500; neighbours 2 Ge at 2.35 Å
Se ×16 at 0.3528 0.3557 0.5728; neighbours 2 Ge at 2.37 Å, 2 Na at 3.35–3.47 Å
Se ×4 at 0.5000 0.4340 0.2500; neighbours 2 Ge at 2.34 Å, 2 Na at 3.44 Å
Volume 243.7 Å³ per formula unit, formation energy -148 kcal/mol

Na4GeSe4
Space group Pnma (No. 62), 72 atoms in the conventional cell
Cell: a = 28.315 Å, b = 9.337 Å, c = 7.078 Å
Na ×4 at 0.6410 0.7500 0.5390; neighbours 6 Se at 3.00–3.11 Å
Na ×4 at 0.6029 0.2500 0.5388; neighbours 5 Se at 2.95–3.15 Å
Na ×8 at 0.7441 0.4440 0.4053; neighbours 5 Se at 2.88–3.29 Å
Na ×8 at 0.9772 0.4500 0.2472; neighbours 5 Se at 2.85–3.71 Å
Na ×8 at 0.8662 0.5007 0.5704; neighbours 5 Se at 2.89–3.37 Å
Ge ×4 at 0.7093 0.2500 0.8177; neighbours 4 Se at 2.34–2.36 Å
Ge ×4 at 0.9556 0.2500 0.7061; neighbours 4 Se at 2.35 Å
Se ×4 at 0.7889 0.2500 0.7176; neighbours 1 Ge at 2.36 Å, 7 Na at 3.02–3.37 Å
Se ×4 at 0.8035 0.7500 0.6475; neighbours 1 Ge at 2.36 Å, 4 Na at 2.90–2.98 Å
Se ×8 at 0.8274 0.5460 0.1943; neighbours 1 Ge at 2.34 Å, 5 Na at 2.88–3.11 Å
Se ×4 at 0.9636 0.7500 0.3671; neighbours 1 Ge at 2.35 Å, 5 Na at 2.95–3.71 Å
Se ×4 at 0.9143 0.2500 0.4189; neighbours 1 Ge at 2.35 Å, 5 Na at 2.85–3.11 Å
Se ×8 at 0.5691 0.5475 0.3790; neighbours 1 Ge at 2.36 Å, 5 Na at 2.89–3.15 Å
Volume 233.9 Å³ per formula unit, formation energy -219 kcal/mol

Na2GeSe3
Space group P2_1/c (No. 14), 24 atoms in the conventional cell
Cell: a = 7.035 Å, b = 15.993 Å, c = 6.006 Å, β = 113.30 °
Na ×4 at 0.9390 0.6673 0.4773; neighbours 5 Se at 2.93–3.15 Å
Na ×4 at 0.7211 0.0248 0.3312; neighbours 6 Se at 2.92–3.21 Å
Ge ×4 at 0.4633 0.3300 0.1475; neighbours 4 Se at 2.31–2.39 Å
Se ×4 at 0.8853 0.8537 0.4511; neighbours 1 Ge at 2.32 Å, 5 Na at 2.95–3.21 Å
Se ×4 at 0.5424 0.1912 0.2990; neighbours 2 Ge at 2.38 Å, 2 Na at 2.92–3.15 Å
Se ×4 at 0.3097 0.9381 0.1703; neighbours 1 Ge at 2.31 Å, 4 Na at 2.93–3.14 Å
Volume 155.2 Å³ per formula unit, formation energy -126 kcal/mol

Na4Ge2Se5
Space group P-1 (No. 2), 22 atoms in the conventional cell
Cell: a = 7.017 Å, b = 8.039 Å, c = 10.587 Å, α = 73.47 °, β = 70.86 °, γ = 81.71 °
Na ×2 at 0.2043 0.0001 0.5929; neighbours 6 Se at 3.02–3.12 Å
Na ×2 at 0.9125 0.5218 0.6846; neighbours 6 Se at 2.94–3.19 Å
Na ×1 at 0.5000 0.5000 0.5000; neighbours 6 Se at 2.98–3.13 Å
Na ×1 at 0.0000 0.0000 0.0000; neighbours 6 Se at 3.03–3.10 Å
Na ×2 at 0.2714 0.4933 0.8962; neighbours 6 Se at 2.91–3.16 Å
Ge ×2 at 0.4261 0.8437 0.2288; neighbours 3 Se at 2.32–2.44 Å, 1 Ge at 2.41 Å
Ge ×2 at 0.3829 0.1566 0.1662; neighbours 3 Se at 2.32–2.43 Å, 1 Ge at 2.41 Å
Se ×2 at 0.0589 0.2446 0.1534; neighbours 1 Ge at 2.32 Å, 5 Na at 2.95–3.05 Å
Se ×2 at 0.6432 0.2572 0.9479; neighbours 2 Ge at 2.43 Å, 4 Na at 3.10–3.19 Å
Se ×2 at 0.8367 0.2514 0.5715; neighbours 1 Ge at 2.32 Å, 5 Na at 2.94–3.11 Å
Se ×2 at 0.5379 0.7468 0.6716; neighbours 1 Ge at 2.32 Å, 5 Na at 2.95–3.13 Å
Se ×2 at 0.2570 0.2462 0.7457; neighbours 1 Ge at 2.32 Å, 5 Na at 2.91–3.14 Å
Volume 270.0 Å³ per formula unit, formation energy -245 kcal/mol

Na6Ge2Se7
Space group C2/c (No. 15), 60 atoms in the conventional cell
Cell: a = 9.374 Å, b = 10.866 Å, c = 15.726 Å, β = 104.63 °
Na ×4 at 0.5000 0.0000 0.5000; neighbours 6 Se at 2.86–3.16 Å
Na ×8 at 0.3821 0.3548 0.4261; neighbours 6 Se at 2.97–3.43 Å
Na ×4 at 0.5000 0.9199 0.2500; neighbours 4 Se at 2.82–2.89 Å
Na ×8 at 0.2706 0.2217 0.1402; neighbours 6 Se at 2.94–3.53 Å
Ge ×8 at 0.1579 0.0824 0.3616; neighbours 4 Se at 2.32–2.39 Å
Se ×8 at 0.3749 0.1274 0.3207; neighbours 1 Ge at 2.33 Å, 5 Na at 2.89–3.38 Å
Se ×8 at 0.1965 0.9330 0.4730; neighbours 1 Ge at 2.35 Å, 5 Na at 2.86–3.05 Å
Se ×8 at 0.5505 0.7617 0.3965; neighbours 1 Ge at 2.32 Å, 5 Na at 2.82–3.19 Å
Se ×4 at 0.5000 0.4602 0.2500; neighbours 2 Ge at 2.39 Å, 4 Na at 3.43–3.53 Å
Volume 387.5 Å³ per formula unit, formation energy -349 kcal/mol